Mixtures of solids and their lowest-energy products at 0 K (calculated)

BaTe + Be: no products of lower energy found
GeI2 + CdI2: no products of lower energy found

* * *

TcBr4 + CaBr2: no products of lower energy found
In2Se3 + Er2Se3: no products of lower energy found
XeF4 + 4 Li = Xe + 4 LiF   -530 ± 4 kcal/mol
Mg3N2 + GdN: no products of lower energy found
Ga2S3 + 2 Pr = 2 Ga + Pr2S3   -180 ± 6 kcal/mol
Ta3N5 + 5 Tb = 3 Ta + 5 TbN   -227 ± 30 kcal/mol